Crystal structures (computed, machine-learned potential, ±0.05 eV per atom)

MoW2Te2Se2S2
Space group P3m1 (No. 156), 9 atoms in the conventional cell
Cell: a = 3.305 Å, c = 27.835 Å
Te ×1 at 0.0000 0.0000 0.5126
Te ×1 at 0.0000 0.0000 0.6484
Mo ×1 at 0.6667 0.3333 0.1181
W ×1 at 0.6667 0.3333 0.5806
W ×1 at 0.0000 0.0000 0.3423
Se ×1 at 0.0000 0.0000 0.0587
Se ×1 at 0.0000 0.0000 0.1776
S ×1 at 0.6667 0.3333 0.3969
S ×1 at 0.6667 0.3333 0.2877
Volume 263.4 Å³ per formula unit, formation energy -4.59 eV per formula unit

---

Mg6HfZn
Space group Amm2 (No. 38), 16 atoms in the conventional cell
Cell: a = 4.923 Å, b = 6.067 Å, c = 11.211 Å
Hf ×2 at 0.0000 0.5000 0.1772
Mg ×4 at 0.0000 0.2493 0.4246
Mg ×4 at 0.5000 0.7452 0.0812
Mg ×2 at 0.5000 0.0000 0.3160
Mg ×2 at 0.5000 0.5000 0.3317
Zn ×2 at 0.0000 0.0000 0.1628
Volume 167.4 Å³ per formula unit, formation energy 0.64 eV per formula unit

---

Li2Sn3P4O14
Space group P2_1 (No. 4), 46 atoms in the conventional cell
Cell: a = 7.451 Å, b = 8.785 Å, c = 11.399 Å, β = 101.78 °
Li ×2 at 0.3166 0.4553 0.5435
Li ×2 at 0.7503 0.0339 0.9485
Sn ×2 at 0.1762 0.0998 0.1631
Sn ×2 at 0.0869 0.6736 0.2947
Sn ×2 at 0.4475 0.8132 0.7060
P ×2 at 0.4254 0.1241 0.5297
P ×2 at 0.9187 0.3428 0.0470
P ×2 at 0.0803 0.9435 0.5073
P ×2 at 0.6867 0.5823 0.1041
O ×2 at 0.4846 0.6353 0.5799
O ×2 at 0.5249 0.9906 0.6023
O ×2 at 0.4190 0.2696 0.5931
O ×2 at 0.1072 0.8836 0.0853
O ×2 at 0.0923 0.4057 0.1225
O ×2 at 0.2186 0.0683 0.4770
O ×2 at 0.1835 0.8383 0.6029
O ×2 at 0.9093 0.1694 0.0620
O ×2 at 0.0001 0.8639 0.3905
O ×2 at 0.0740 0.5267 0.4499
O ×2 at 0.7458 0.4048 0.0930
O ×2 at 0.8082 0.6392 0.2197
O ×2 at 0.7293 0.6602 0.9935
O ×2 at 0.5098 0.0748 0.8892
Volume 365.3 Å³ per formula unit, formation energy -51.90 eV per formula unit

---

NaCa3AlFe3Si8O24
Space group P2 (No. 3), 40 atoms in the conventional cell
Cell: a = 5.244 Å, b = 8.858 Å, c = 9.663 Å, β = 105.48 °
Na ×1 at 0.5000 0.3004 0.5000
Ca ×1 at 0.0000 0.7992 0.0000
Ca ×1 at 0.5000 0.1980 0.0000
Ca ×1 at 0.0000 0.6988 0.5000
Al ×1 at 0.0000 0.1007 0.5000
Fe ×1 at 0.0000 0.4071 0.0000
Fe ×1 at 0.5000 0.9101 0.5000
Fe ×1 at 0.5000 0.5885 0.0000
Si ×2 at 0.8119 0.0956 0.7827
Si ×2 at 0.3050 0.5875 0.2911
Si ×2 at 0.6955 0.9127 0.2158
Si ×2 at 0.1960 0.4007 0.7056
O ×2 at 0.7844 0.2516 0.8561
O ×2 at 0.2953 0.7479 0.3638
O ×2 at 0.7117 0.7530 0.1453
O ×2 at 0.1944 0.2406 0.6298
O ×2 at 0.1114 0.0230 0.8553
O ×2 at 0.6007 0.5119 0.3541
O ×2 at 0.3928 0.9826 0.1570
O ×2 at 0.9059 0.4845 0.6465
O ×2 at 0.7490 0.0864 0.6108
O ×2 at 0.2192 0.5888 0.1188
O ×2 at 0.7973 0.9290 0.3876
O ×2 at 0.2830 0.4027 0.8778
Volume 432.6 Å³ per formula unit, formation energy -120.71 eV per formula unit

---

Nd3Re2O9
Space group P-1 (No. 2), 28 atoms in the conventional cell
Cell: a = 5.548 Å, b = 6.748 Å, c = 10.902 Å, α = 76.78 °, β = 75.47 °, γ = 68.99 °
Nd ×2 at 0.0057 0.2203 0.2681
Nd ×2 at 0.2222 0.1635 0.8830
Nd ×2 at 0.2845 0.5951 0.3780
Re ×2 at 0.5109 0.3865 0.0922
Re ×2 at 0.3554 0.1239 0.5707
O ×2 at 0.3047 0.4201 0.5882
O ×2 at 0.5895 0.0625 0.6888
O ×2 at 0.8616 0.1860 0.0636
O ×2 at 0.3850 0.1699 0.0708
O ×2 at 0.0609 0.1153 0.7145
O ×2 at 0.1730 0.5103 0.1914
O ×2 at 0.1043 0.2516 0.4618
O ×2 at 0.6434 0.5237 0.1845
O ×2 at 0.6228 0.1828 0.4164
Volume 182.2 Å³ per formula unit, formation energy -39.68 eV per formula unit

---

Sm2Cr2C3
Space group C2/m (No. 12), 14 atoms in the conventional cell
Cell: a = 10.451 Å, b = 3.416 Å, c = 5.653 Å, β = 104.94 °
Sm ×4 at 0.1034 0.5000 0.3209
Cr ×4 at 0.3421 0.5000 0.1057
C ×4 at 0.2121 0.5000 0.7757
C ×2 at 0.5000 0.5000 0.0000
Volume 97.5 Å³ per formula unit, formation energy -2.10 eV per formula unit

---

NdAgSi
Space group P6_3/mmc (No. 194), 6 atoms in the conventional cell
Cell: a = 4.411 Å, c = 7.723 Å
Nd ×2 at 0.0000 0.0000 0.0000
Si ×2 at 0.3333 0.6667 0.7500
Ag ×2 at 0.3333 0.6667 0.2500
Volume 65.1 Å³ per formula unit, formation energy -1.70 eV per formula unit

---

CoFe2Se4
Space group P1 (No. 1), 7 atoms in the conventional cell
Cell: a = 5.014 Å, b = 5.025 Å, c = 6.010 Å, α = 114.24 °, β = 112.37 °, γ = 92.88 °
Fe ×1 at 0.6154 0.9932 0.8281
Fe ×1 at 0.8532 0.5983 0.2435
Co ×1 at 0.4355 0.1841 0.2598
Se ×1 at 0.9331 0.1551 0.3021
Se ×1 at 0.4020 0.7084 0.3197
Se ×1 at 0.6432 0.4415 0.7618
Se ×1 at 0.1176 0.9194 0.7849
Volume 123.8 Å³ per formula unit, formation energy -0.99 eV per formula unit

### YbMnSb2
Space group I4/mmm (No. 139), 16 atoms in the conventional cell
Cell: a = 4.290 Å, c = 21.541 Å
Yb ×4 at 0.0000 0.0000 0.8866
Mn ×4 at 0.0000 0.5000 0.7500
Sb ×4 at 0.0000 0.0000 0.6692
Sb ×4 at 0.5000 0.0000 0.0000
Volume 99.1 Å³ per formula unit, formation energy -2.60 eV per formula unit

### Ag3InF6
Space group P2_1/c (No. 14), 20 atoms in the conventional cell
Cell: a = 5.833 Å, b = 6.095 Å, c = 10.088 Å, β = 123.76 °
In ×2 at 0.5000 0.5000 0.0000
Ag ×2 at 0.0000 0.5000 0.5000
Ag ×4 at 0.7792 0.9434 0.2576
F ×4 at 0.7513 0.2264 0.0874
F ×4 at 0.5961 0.5793 0.2248
F ×4 at 0.8398 0.6754 0.0488
Volume 149.1 Å³ per formula unit, formation energy -17.76 eV per formula unit

### AuNI5
Space group P1 (No. 1), 56 atoms in the conventional cell
Cell: a = 6.206 Å, b = 15.671 Å, c = 21.572 Å, α = 88.62 °, β = 89.60 °, γ = 89.31 °
Au ×1 at 0.7398 0.1038 0.2504
Au ×1 at 0.7618 0.6032 0.2456
Au ×1 at 0.2366 0.8944 0.7558
Au ×1 at 0.2493 0.3949 0.7497
Au ×1 at 0.0299 0.9755 0.0036
Au ×1 at 0.4709 0.4894 0.4960
Au ×1 at 0.9288 0.0070 0.5083
Au ×1 at 0.5586 0.5207 0.9938
I ×1 at 0.4263 0.9954 0.2352
I ×1 at 0.0860 0.4992 0.2683
I ×1 at 0.5583 0.9977 0.7323
I ×1 at 0.9245 0.4993 0.7694
I ×1 at 0.8041 0.1321 0.1324
I ×1 at 0.6352 0.6016 0.3609
I ×1 at 0.0845 0.9006 0.6433
I ×1 at 0.3670 0.3923 0.8652
I ×1 at 0.2877 0.8752 0.8750
I ×1 at 0.2216 0.3860 0.6297
I ×1 at 0.7623 0.0690 0.3687
I ×1 at 0.7991 0.6192 0.1255
I ×1 at 0.0647 0.2099 0.2629
I ×1 at 0.4402 0.7081 0.2139
I ×1 at 0.9262 0.7867 0.7870
I ×1 at 0.5719 0.2900 0.7220
I ×1 at 0.4244 0.1224 0.0626
I ×1 at 0.0172 0.6216 0.4339
I ×1 at 0.4616 0.8809 0.5671
I ×1 at 0.9810 0.3769 0.9393
I ×1 at 0.6542 0.9478 0.9254
I ×1 at 0.8485 0.4548 0.5771
I ×1 at 0.3759 0.1075 0.4350
I ×1 at 0.1737 0.5497 0.0748
I ×1 at 0.0777 0.8205 0.0403
I ×1 at 0.4871 0.3326 0.4683
I ×1 at 0.0211 0.1641 0.5208
I ×1 at 0.5803 0.6759 0.9567
I ×1 at 0.0384 0.1340 0.9723
I ×1 at 0.3881 0.6464 0.5186
I ×1 at 0.8418 0.8520 0.4860
I ×1 at 0.6025 0.3618 0.0237
I ×1 at 0.9933 0.8480 0.1875
I ×1 at 0.5233 0.3489 0.3144
I ×1 at 0.0252 0.1481 0.6885
I ×1 at 0.4886 0.6461 0.8084
I ×1 at 0.0520 0.1421 0.8137
I ×1 at 0.4137 0.6438 0.6837
I ×1 at 0.9262 0.8378 0.3127
I ×1 at 0.5728 0.3659 0.1889
N ×1 at 0.5613 0.8992 0.0915
N ×1 at 0.9926 0.3709 0.4037
N ×1 at 0.5295 0.1363 0.5963
N ×1 at 0.0715 0.6002 0.9099
N ×1 at 0.5537 0.1806 0.8965
N ×1 at 0.9007 0.6856 0.6049
N ×1 at 0.3841 0.8265 0.3989
N ×1 at 0.1027 0.3199 0.1037
Volume 262.1 Å³ per formula unit, formation energy 5.37 eV per formula unit